# CsAlSiO4 polymorphs (calculated, ±7 meV/atom)

a) Pnma, 112.3 Å³ per formula unit, energy above the lowest 1 meV/atom; a = 8.723 Å, b = 5.432 Å, c = 9.478 Å
   Cs (0.500, 0.250, 0.796): 15 O at 3.15–3.86 Å
   Al (0.313, 0.250, 0.417): 4 O at 1.72–1.74 Å
   Si (0.806, 0.750, 0.917): 4 O at 1.60–1.62 Å
   O (0.254, 0.250, 0.243): 1 Si at 1.61 Å, 1 Al at 1.73 Å, 4 Cs at 3.48–3.54 Å
   O (0.760, 0.008, 0.498): 1 Si at 1.62 Å, 1 Al at 1.74 Å, 4 Cs at 3.15–3.86 Å
   O (0.490, 0.750, 0.581): 1 Si at 1.60 Å, 1 Al at 1.72 Å, 3 Cs at 3.40–3.57 Å
b) Pna2_1, 112.2 Å³ per formula unit, energy above the lowest 0 meV/atom; a = 8.836 Å, b = 9.392 Å, c = 5.408 Å
   Cs (0.001, 0.797, 0.489): 15 O at 3.06–3.98 Å
   Al (0.815, 0.584, 1.000): 4 O at 1.72–1.75 Å
   Si (0.691, 0.916, 1.000): 4 O at 1.60–1.62 Å
   O (0.510, 0.914, 1.000): 1 Si at 1.60 Å, 1 Al at 1.72 Å, 3 Cs at 3.30–3.59 Å
   O (0.755, 0.978, 0.740): 1 Si at 1.62 Å, 1 Al at 1.75 Å, 4 Cs at 3.07–3.98 Å
   O (0.755, 0.016, 0.222): 1 Si at 1.62 Å, 1 Al at 1.74 Å, 4 Cs at 3.06–3.97 Å
   O (0.752, 0.756, 0.043): 1 Si at 1.61 Å, 1 Al at 1.73 Å, 4 Cs at 3.28–3.77 Å

# CsAsO3 polymorphs

A) P1, 104.6 Å³ per formula unit, energy above the lowest 252 meV/atom
   Cs: 11 O at 3.00–4.02 Å
   As: 3 O at 1.63 Å
   O: 1 As at 1.63 Å, 3 Cs at 3.00–3.40 Å
   O: 1 As at 1.63 Å, 4 Cs at 3.01–4.02 Å
   O: 1 As at 1.63 Å, 4 Cs at 3.01–3.95 Å

B) Pbcm, 92.4 Å³ per formula unit, energy above the lowest 0 meV/atom
   Cs: 9 O at 3.01–3.29 Å
   As: 4 O at 1.63–1.76 Å
   O: 1 As at 1.63 Å, 4 Cs at 3.08–3.21 Å
   O: 1 As at 1.63 Å, 3 Cs at 3.01–3.29 Å
   O: 2 As at 1.76 Å, 2 Cs at 3.12 Å

C) P-31m, 103.7 Å³ per formula unit, energy above the lowest 141 meV/atom
   Cs: 6 O at 2.68–3.52 Å
   As: 6 O at 1.83 Å, 3 As at 2.83 Å
   O: 2 As at 1.83 Å, 2 Cs at 2.68–3.52 Å